# Crystal structures (computed, ±0.05 eV per atom)

AgSmO3
Space group Pm-3m (No. 221), 5 atoms in the conventional cell
Cell: a = 3.996 Å
Sm ×1 at 0.5000 0.5000 0.5000; neighbours 12 O at 2.83 Å
Ag ×1 at 0.0000 0.0000 0.0000; neighbours 6 O at 2.00 Å
O ×3 at 0.5000 0.0000 0.0000; neighbours 2 Ag at 2.00 Å, 4 Sm at 2.83 Å
Volume 63.8 Å³ per formula unit, formation energy -7.25 eV per formula unit

---

MgLu
Space group Pm-3m (No. 221), 2 atoms in the conventional cell
Cell: a = 3.710 Å
Lu ×1 at 0.0000 0.0000 0.0000; neighbours 8 Mg at 3.21 Å, 6 Lu at 3.71 Å
Mg ×1 at 0.5000 0.5000 0.5000; neighbours 8 Lu at 3.21 Å
Volume 51.1 Å³ per formula unit, formation energy -0.13 eV per formula unit

* * *

### Li4Cr2V5O12
Space group P2_1 (No. 4), 46 atoms in the conventional cell
Cell: a = 4.974 Å, b = 8.810 Å, c = 9.672 Å, β = 101.53 °
Li ×2 at 0.4952 0.9139 0.2395; neighbours 6 O at 1.97–2.21 Å
Li ×2 at 0.0103 0.9231 0.7623; neighbours 6 O at 1.97–2.27 Å
Li ×2 at 0.7394 0.5836 0.0051; neighbours 6 O at 1.97–2.23 Å
Li ×2 at 0.9972 0.5846 0.7608; neighbours 6 O at 1.98–2.26 Å
V ×2 at 0.2517 0.9233 0.5046; neighbours 6 O at 2.01–2.05 Å, 2 V at 2.78–2.87 Å
V ×2 at 0.7488 0.9283 0.9927; neighbours 6 O at 1.95–2.10 Å, 1 V at 2.84 Å
V ×2 at 0.5072 0.7492 0.7561; neighbours 6 O at 1.96–2.10 Å, 1 V at 2.84 Å
V ×2 at 0.9917 0.7425 0.2443; neighbours 6 O at 1.97–2.11 Å
V ×2 at 0.2593 0.5744 0.4968; neighbours 6 O at 2.02–2.09 Å, 2 V at 2.78–2.87 Å
Cr ×2 at 0.2520 0.7491 0.0034; neighbours 6 O at 1.97–2.03 Å
Cr ×2 at 0.7492 0.7444 0.4963; neighbours 6 O at 1.97–2.03 Å
O ×2 at 0.3783 0.9023 0.8825; neighbours 2 V at 1.95–2.01 Å, 1 Cr at 1.97 Å, 2 Li at 1.97–2.08 Å
O ×2 at 0.6339 0.8991 0.6199; neighbours 1 Cr at 1.97 Å, 3 V at 2.01–2.05 Å, 1 Li at 2.10 Å
O ×2 at 0.6332 0.7667 0.1163; neighbours 2 V at 1.97–2.02 Å, 2 Li at 1.97–2.07 Å, 1 Cr at 2.00 Å
O ×2 at 0.1141 0.9037 0.1240; neighbours 3 Li at 2.00–2.23 Å, 1 Cr at 2.00 Å, 2 V at 2.01 Å
O ×2 at 0.3654 0.7551 0.3851; neighbours 1 Cr at 2.00 Å, 3 V at 2.03–2.08 Å, 1 Li at 2.17 Å
O ×2 at 0.8710 0.9060 0.3800; neighbours 1 Cr at 1.98 Å, 3 V at 2.04–2.11 Å, 2 Li at 2.08–2.26 Å
O ×2 at 0.8750 0.7574 0.8762; neighbours 2 V at 1.96–2.05 Å, 3 Li at 2.02–2.17 Å, 1 Cr at 2.03 Å
O ×2 at 0.3724 0.5954 0.8781; neighbours 3 Li at 1.98–2.14 Å, 1 Cr at 1.99 Å, 2 V at 2.00–2.10 Å
O ×2 at 0.6361 0.5878 0.6230; neighbours 1 Cr at 2.00 Å, 2 Li at 2.01–2.21 Å, 3 V at 2.03–2.10 Å
O ×2 at 0.1331 0.7460 0.6163; neighbours 1 Cr at 2.03 Å, 3 V at 2.05–2.08 Å, 2 Li at 2.19–2.27 Å
O ×2 at 0.1169 0.5890 0.1167; neighbours 2 V at 1.96–2.01 Å, 2 Li at 1.97–2.05 Å, 1 Cr at 1.98 Å
O ×2 at 0.8788 0.5869 0.3762; neighbours 1 Cr at 2.00 Å, 3 V at 2.02 Å, 1 Li at 2.12 Å
Volume 207.7 Å³ per formula unit, formation energy -55.79 eV per formula unit

### Zr7Pt10
Space group Cmce (No. 64), 68 atoms in the conventional cell
Cell: a = 13.127 Å, b = 9.563 Å, c = 9.567 Å
Zr ×8 at 0.3112 0.5000 0.5000; neighbours 10 Pt at 2.84–2.95 Å, 7 Zr at 3.47–4.09 Å
Zr ×4 at 0.0000 0.5000 0.5000; neighbours 12 Pt at 2.76–3.88 Å, 6 Zr at 3.49–4.09 Å
Zr ×8 at 0.7500 0.2510 0.7500; neighbours 10 Pt at 2.77–3.80 Å, 6 Zr at 3.40–3.48 Å
Zr ×8 at 0.5000 0.3162 0.6831; neighbours 11 Pt at 2.79–3.59 Å, 6 Zr at 3.40–3.51 Å
Pt ×16 at 0.1458 0.4999 0.7084; neighbours 7 Zr at 2.76–3.59 Å, 4 Pt at 2.79–2.85 Å
Pt ×16 at 0.3541 0.7911 0.5004; neighbours 7 Zr at 2.77–3.59 Å, 4 Pt at 2.79–2.84 Å
Pt ×8 at 0.5000 0.1089 0.8907; neighbours 5 Pt at 2.79–2.95 Å, 9 Zr at 2.81–3.88 Å
Volume 300.3 Å³ per formula unit, formation energy -18.56 eV per formula unit

### Cu3P6O32
Space group P-1 (No. 2), 41 atoms in the conventional cell
Cell: a = 5.293 Å, b = 9.272 Å, c = 12.827 Å, α = 99.19 °, β = 98.10 °, γ = 103.49 °
Cu ×1 at 0.0000 0.0000 0.0000; neighbours 4 O at 1.88–1.98 Å
Cu ×2 at 0.5172 0.5099 0.3677; neighbours 4 O at 1.87–1.92 Å
P ×2 at 0.9779 0.5266 0.2233; neighbours 4 O at 1.47–1.63 Å
P ×2 at 0.1791 0.8223 0.1771; neighbours 4 O at 1.45–1.67 Å
P ×2 at 0.7363 0.2684 0.0399; neighbours 4 O at 1.47–1.65 Å
O ×2 at 0.2558 0.5223 0.2525; neighbours 1 P at 1.48 Å, 1 Cu at 1.91 Å
O ×2 at 0.7794 0.4693 0.2867; neighbours 1 P at 1.47 Å, 1 Cu at 1.92 Å
O ×2 at 0.9578 0.6855 0.2002; neighbours 2 P at 1.57–1.61 Å
O ×2 at 0.8766 0.4303 0.1001; neighbours 2 P at 1.53–1.63 Å
O ×2 at 0.9752 0.0859 0.8766; neighbours 1 P at 1.49 Å, 1 Cu at 1.88 Å
O ×2 at 0.6030 0.1136 0.7335; neighbours 1 P at 1.45 Å
O ×2 at 0.2834 0.7232 0.0792; neighbours 2 P at 1.53–1.67 Å
O ×2 at 0.4291 0.2406 0.0596; neighbours 1 O at 1.34 Å, 1 P at 1.65 Å
O ×2 at 0.1747 0.8580 0.9256; neighbours 1 P at 1.47 Å, 1 Cu at 1.98 Å
O ×2 at 0.7718 0.7808 0.4069; neighbours 1 O at 1.28 Å
O ×2 at 0.6591 0.8691 0.4587; neighbours 2 O at 1.25–1.28 Å
O ×2 at 0.3317 0.3545 0.0340; neighbours 1 O at 1.34 Å
O ×2 at 0.7273 0.7943 0.7000; neighbours 1 O at 1.21 Å
O ×2 at 0.7531 0.0079 0.4657; neighbours 1 O at 1.25 Å
O ×2 at 0.9480 0.8312 0.6811; neighbours 1 O at 1.21 Å
O ×2 at 0.6338 0.4863 0.5085; neighbours 1 O at 1.49 Å, 2 Cu at 1.87 Å
Volume 593.7 Å³ per formula unit, formation energy -47.03 eV per formula unit

### HoIrGe2
Space group Immm (No. 71), 32 atoms in the conventional cell
Cell: a = 4.224 Å, b = 8.766 Å, c = 15.926 Å
Ho ×4 at 0.5000 0.0000 0.2058; neighbours 9 Ge at 2.91–3.45 Å, 6 Ir at 3.19–3.23 Å, 4 Ho at 3.91–4.22 Å
Ho ×4 at 0.5000 0.7561 0.0000; neighbours 4 Ir at 3.13 Å, 10 Ge at 3.24–3.33 Å, 6 Ho at 3.91–4.49 Å
Ge ×8 at 0.5000 0.3472 0.2011; neighbours 3 Ir at 2.45–2.59 Å, 1 Ge at 2.68 Å, 4 Ho at 2.91–3.33 Å
Ge ×4 at 0.0000 0.0000 0.0764; neighbours 1 Ge at 2.43 Å, 2 Ir at 2.45 Å, 6 Ho at 2.95–3.24 Å
Ge ×4 at 0.5000 0.0000 0.4224; neighbours 2 Ir at 2.44 Å, 1 Ge at 2.47 Å, 5 Ho at 3.32–3.45 Å
Ir ×8 at 0.5000 0.7501 0.3550; neighbours 5 Ge at 2.44–2.59 Å, 5 Ho at 3.13–3.23 Å
Volume 73.7 Å³ per formula unit, formation energy -3.46 eV per formula unit

### CuPbHoS3
Space group Cmcm (No. 63), 24 atoms in the conventional cell
Cell: a = 3.893 Å, b = 12.809 Å, c = 10.089 Å
Ho ×4 at 0.5000 0.0000 0.0000; neighbours 6 S at 2.71 Å
Cu ×4 at 0.0000 0.0304 0.7500; neighbours 4 S at 2.33–2.39 Å
Pb ×4 at 0.5000 0.2467 0.7500; neighbours 8 S at 2.98–3.50 Å
S ×4 at 0.0000 0.4227 0.7500; neighbours 2 Cu at 2.39 Å, 2 Ho at 2.71 Å, 2 Pb at 2.98 Å
S ×8 at 0.0000 0.1387 0.9352; neighbours 1 Cu at 2.33 Å, 2 Ho at 2.71 Å, 3 Pb at 3.03–3.50 Å
Volume 125.8 Å³ per formula unit, formation energy -7.65 eV per formula unit

### La2HfSe5
Space group Pnma (No. 62), 32 atoms in the conventional cell
Cell: a = 11.847 Å, b = 8.543 Å, c = 7.657 Å
La ×8 at 0.3293 0.9998 0.4366; neighbours 9 Se at 2.99–3.48 Å
Hf ×4 at 0.4903 0.7500 0.9267; neighbours 7 Se at 2.67–2.83 Å
Se ×8 at 0.0706 0.9635 0.3199; neighbours 2 Hf at 2.68–2.83 Å, 3 La at 3.18–3.48 Å
Se ×4 at 0.3068 0.7500 0.1382; neighbours 1 Hf at 2.71 Å, 4 La at 3.09–3.14 Å
Se ×4 at 0.9937 0.7500 0.9409; neighbours 1 Hf at 2.81 Å, 4 La at 2.99–3.04 Å
Se ×4 at 0.2094 0.7500 0.6553; neighbours 1 Hf at 2.67 Å, 4 La at 3.06 Å
Volume 193.7 Å³ per formula unit, formation energy -16.45 eV per formula unit